## Relaxed crystal structures (computed, ±0.05 eV/atom)

Li3P7
Space group P2_12_12_1 (No. 19), 40 atoms in the conventional cell
Cell: a = 7.560 Å, b = 9.679 Å, c = 10.377 Å
Li ×4 at 0.3497 0.8094 0.3174
Li ×4 at 0.0660 0.5246 0.5128
Li ×4 at 0.9049 0.8029 0.1939
P ×4 at 0.7825 0.3726 0.8186
P ×4 at 0.1396 0.5486 0.8875
P ×4 at 0.0364 0.4442 0.0682
P ×4 at 0.9078 0.6364 0.9953
P ×4 at 0.8150 0.4274 0.3805
P ×4 at 0.6267 0.7203 0.4977
P ×4 at 0.4638 0.5734 0.2322
Volume 189.8 Å³ per formula unit, formation energy -0.406 eV/atom

Li3P
Space group P6_3/mmc (No. 194), 8 atoms in the conventional cell
Cell: a = 4.208 Å, c = 7.521 Å
Li ×2 at 0.0000 0.0000 0.2500
Li ×4 at 0.3333 0.6667 0.5843
P ×2 at 0.3333 0.6667 0.2500
Volume 57.7 Å³ per formula unit, formation energy -0.797 eV/atom

LiPd2P
Space group Imm2 (No. 44), 8 atoms in the conventional cell
Cell: a = 3.096 Å, b = 7.114 Å, c = 4.912 Å
Li ×2 at 0.5000 0.0000 0.2728
P ×2 at 0.0000 0.0000 0.8772
Pd ×4 at 0.0000 0.2902 0.1748
Volume 54.1 Å³ per formula unit, formation energy -0.551 eV/atom

Li2PrP2
Space group P-3m1 (No. 164), 5 atoms in the conventional cell
Cell: a = 4.148 Å, c = 6.707 Å
Li ×2 at 0.3333 0.6667 0.3783
Pr ×1 at 0.0000 0.0000 0.0000
P ×2 at 0.3333 0.6667 0.7595
Volume 100.0 Å³ per formula unit, formation energy -0.953 eV/atom